# Relaxed crystal structures (calculated, machine-learned potential, ±0.03 eV/atom)

Na6Li2Y3Zr3C2P6O34
Space group Cmm2 (No. 35), 224 atoms in the conventional cell
Cell: a = 15.403 Å, b = 15.470 Å, c = 10.922 Å
Na ×4; neighbours 9 O at 2.43–2.83 Å
Na ×4; neighbours 9 O at 2.40–2.78 Å
Na ×8; neighbours 9 O at 2.39–2.80 Å
Na ×8; neighbours 9 O at 2.41–2.82 Å
Li ×4; neighbours 6 O at 1.91–2.44 Å
Li ×4; neighbours 3 O at 1.88 Å
Y ×2; neighbours 8 O at 2.16–2.45 Å
Y ×8; neighbours 8 O at 2.15–2.46 Å
Y ×2; neighbours 8 O at 2.15–2.45 Å
Zr ×8; neighbours 8 O at 2.08–2.29 Å
Zr ×2; neighbours 8 O at 2.08–2.25 Å
Zr ×2; neighbours 8 O at 2.09–2.30 Å
P ×8; neighbours 4 O at 1.52–1.55 Å
P ×8; neighbours 4 O at 1.53–1.55 Å
P ×4; neighbours 4 O at 1.53–1.55 Å
P ×4; neighbours 4 O at 1.53–1.55 Å
C ×4; neighbours 3 O at 1.28 Å
C ×4; neighbours 3 O at 1.28 Å
O ×8; neighbours 1 P at 1.55 Å, 1 Li at 1.91 Å, 1 Y at 2.34 Å, 2 Na at 2.67–2.74 Å
O ×8; neighbours 1 P at 1.53 Å, 1 Zr at 2.28 Å, 2 Na at 2.42–2.55 Å
O ×8; neighbours 1 P at 1.53 Å, 1 Y at 2.15 Å, 2 Na at 2.78–2.80 Å
O ×8; neighbours 1 C at 1.28 Å, 1 Li at 2.44 Å, 2 Y at 2.45 Å, 1 Na at 2.67 Å
O ×8; neighbours 1 P at 1.53 Å, 1 Zr at 2.21 Å, 2 Na at 2.43–2.58 Å
O ×4; neighbours 1 C at 1.28 Å, 1 Li at 2.44 Å, 2 Y at 2.46 Å, 1 Na at 2.63 Å
O ×8; neighbours 1 C at 1.28 Å, 2 Y at 2.44 Å, 1 Na at 2.66 Å
O ×4; neighbours 1 C at 1.28 Å, 2 Y at 2.44 Å, 1 Na at 2.68 Å
O ×8; neighbours 1 P at 1.53 Å, 1 Zr at 2.29 Å, 2 Na at 2.44–2.58 Å
O ×8; neighbours 1 P at 1.53 Å, 1 Zr at 2.24 Å, 2 Na at 2.39–2.56 Å
O ×4; neighbours 1 P at 1.53 Å, 1 Y at 2.15 Å, 2 Na at 2.82 Å
O ×8; neighbours 1 P at 1.55 Å, 1 Li at 1.88 Å, 1 Y at 2.33 Å, 2 Na at 2.65–2.73 Å
O ×8; neighbours 1 P at 1.53 Å, 1 Y at 2.16 Å, 2 Na at 2.82 Å
O ×8; neighbours 1 P at 1.52 Å, 1 Zr at 2.30 Å, 2 Na at 2.40–2.55 Å
O ×4; neighbours 1 P at 1.55 Å, 1 Li at 1.88 Å, 1 Y at 2.33 Å, 2 Na at 2.70 Å
O ×4; neighbours 1 P at 1.53 Å, 1 Y at 2.16 Å, 2 Na at 2.80 Å
O ×8; neighbours 1 P at 1.53 Å, 1 Zr at 2.24 Å, 2 Na at 2.41–2.58 Å
O ×4; neighbours 1 P at 1.55 Å, 1 Li at 1.91 Å, 1 Y at 2.33 Å, 2 Na at 2.70 Å
O ×4; neighbours 3 Zr at 2.11–2.16 Å
O ×4; neighbours 3 Zr at 2.25 Å
O ×4; neighbours 3 Zr at 2.08 Å
O ×4; neighbours 3 Zr at 2.08–2.12 Å
Volume 650.6 Å³ per formula unit, formation energy −2.898 eV/atom

---

Na3Al4O8
Space group P1 (No. 1), 30 atoms in the conventional cell
Cell: a = 7.653 Å, b = 8.216 Å, c = 8.253 Å, α = 115.86 °, β = 109.92 °, γ = 92.86 °
Na ×1; neighbours 4 O at 2.19–2.42 Å
Na ×1; neighbours 4 O at 2.26–3.04 Å
Na ×1; neighbours 4 O at 2.29–2.46 Å
Na ×1; neighbours 4 O at 2.20–2.33 Å
Na ×1; neighbours 5 O at 2.41–2.95 Å
Na ×1; neighbours 5 O at 2.27–2.81 Å
Al ×1; neighbours 4 O at 1.72–1.77 Å
Al ×1; neighbours 4 O at 1.71–1.76 Å
Al ×1; neighbours 4 O at 1.75–1.79 Å
Al ×1; neighbours 6 O at 1.72–2.16 Å
Al ×1; neighbours 4 O at 1.74–1.80 Å
Al ×1; neighbours 4 O at 1.72–1.89 Å
Al ×1; neighbours 4 O at 1.75–1.79 Å
Al ×1; neighbours 4 O at 1.71–1.86 Å
O ×1; neighbours 2 Al at 1.74–1.77 Å, 1 Na at 2.41 Å
O ×1; neighbours 2 Al at 1.76–1.79 Å, 2 Na at 2.44–2.46 Å
O ×1; neighbours 2 Al at 1.73–1.76 Å, 1 Na at 2.29 Å
O ×1; neighbours 2 Al at 1.79–1.91 Å, 3 Na at 2.20–3.04 Å
O ×1; neighbours 2 Al at 1.72 Å, 2 Na at 2.22–2.30 Å
O ×1; neighbours 2 Al at 1.75 Å, 1 Na at 2.19 Å
O ×1; neighbours 2 Al at 1.71 Å, 2 Na at 2.31–2.60 Å
O ×1; neighbours 3 Al at 1.75–1.98 Å
O ×1; neighbours 3 Al at 1.74–1.83 Å
O ×1; neighbours 2 Al at 1.75 Å, 2 Na at 2.25–2.55 Å
O ×1; neighbours 2 Al at 1.72–1.75 Å, 1 Na at 2.31 Å
O ×1; neighbours 1 O at 1.50 Å, 2 Al at 1.86–2.16 Å, 2 Na at 2.37–2.42 Å
O ×1; neighbours 2 Al at 1.74–1.76 Å, 3 Na at 2.38–2.76 Å
O ×1; neighbours 2 Al at 1.74 Å, 2 Na at 2.26–2.37 Å
O ×1; neighbours 1 O at 1.50 Å, 2 Al at 1.88 Å, 2 Na at 2.81–2.95 Å
O ×1; neighbours 2 Al at 1.71–1.79 Å, 2 Na at 2.33 Å
Volume 213.4 Å³ per formula unit, formation energy −2.769 eV/atom